Crystal structures (calculated, ±5 kJ/mol per atom)

TbMn6Sn6
Space group P6/mmm (No. 191), 13 atoms in the conventional cell
Cell: a = 5.482 Å, c = 8.969 Å
Tb ×1 at 0.0000 0.0000 0.0000; neighbours 8 Sn at 3.02–3.17 Å, 12 Mn at 3.53 Å
Mn ×6 at 0.5000 0.0000 0.7521; neighbours 6 Sn at 2.73–2.85 Å, 4 Mn at 2.74 Å, 2 Tb at 3.53 Å
Sn ×2 at 0.3333 0.6667 0.0000; neighbours 6 Mn at 2.73 Å, 3 Sn at 3.17 Å, 3 Tb at 3.17 Å
Sn ×2 at 0.3333 0.6667 0.5000; neighbours 6 Mn at 2.76 Å, 3 Sn at 3.17 Å
Sn ×2 at 0.0000 0.0000 0.6634; neighbours 6 Mn at 2.85 Å, 1 Sn at 2.93 Å, 1 Tb at 3.02 Å
Volume 233.5 Å³ per formula unit, formation energy −306 kJ/mol

---

MnSnTe2
Space group R-3m (No. 166), 12 atoms in the conventional cell
Cell: a = 4.279 Å, c = 21.143 Å
Mn ×3 at 0.0000 0.0000 0.0000; neighbours 6 Te at 2.94 Å
Sn ×3 at 0.6667 0.3333 0.8333; neighbours 6 Te at 3.14 Å
Te ×6 at 0.3333 0.6667 0.9248; neighbours 3 Mn at 2.94 Å, 3 Sn at 3.14 Å
Volume 111.7 Å³ per formula unit, formation energy −158 kJ/mol

---

MnTl2SnTe4
Space group I-42m (No. 121), 16 atoms in the conventional cell
Cell: a = 8.392 Å, c = 7.085 Å
Mn ×2 at 0.5000 0.5000 0.0000; neighbours 4 Te at 2.78 Å, 2 Sn at 3.54 Å
Tl ×4 at 0.5000 0.0000 0.0000; neighbours 2 Tl at 3.54 Å
Sn ×2 at 0.0000 0.0000 0.0000; neighbours 4 Te at 2.76 Å, 2 Mn at 3.54 Å
Te ×8 at 0.1796 0.8204 0.7526; neighbours 1 Sn at 2.76 Å, 1 Mn at 2.78 Å
Volume 249.5 Å³ per formula unit, formation energy −277 kJ/mol

---

Tm4Mn4Sn7
Space group I4/mmm (No. 139), 60 atoms in the conventional cell
Cell: a = 14.914 Å, c = 5.836 Å
Tm ×8 at 0.0000 0.8064 0.5000; neighbours 7 Sn at 3.02–3.24 Å, 4 Mn at 3.55 Å, 6 Tm at 3.67–4.08 Å
Tm ×8 at 0.1388 0.8612 0.0000; neighbours 7 Sn at 2.99–3.35 Å, 4 Mn at 3.48 Å, 6 Tm at 3.67–4.14 Å
Mn ×16 at 0.1500 0.6500 0.2500; neighbours 6 Sn at 2.75–2.85 Å, 2 Mn at 2.92 Å, 4 Tm at 3.48–3.55 Å
Sn ×8 at 0.2974 0.7026 0.0000; neighbours 4 Mn at 2.75 Å, 5 Tm at 3.02–3.35 Å
Sn ×8 at 0.0000 0.2836 0.0000; neighbours 4 Mn at 2.85 Å, 4 Tm at 2.99–3.21 Å, 2 Sn at 3.43 Å
Sn ×4 at 0.0000 0.0000 0.7505; neighbours 2 Sn at 2.91 Å, 8 Tm at 3.24–3.27 Å
Sn ×8 at 0.0955 0.5000 0.0000; neighbours 4 Mn at 2.79 Å, 3 Sn at 2.85–3.43 Å, 1 Tm at 3.14 Å
Volume 324.6 Å³ per formula unit, formation energy −752 kJ/mol

---

TmMnSn2
Space group Pbam (No. 55), 48 atoms in the conventional cell
Cell: a = 10.326 Å, b = 11.358 Å, c = 8.888 Å
Tm ×8 at 0.3312 0.9529 0.7448; neighbours 8 Sn at 3.04–3.28 Å, 4 Mn at 3.39–3.53 Å, 5 Tm at 3.65–4.54 Å
Tm ×4 at 0.3362 0.6799 0.5000; neighbours 7 Sn at 3.01–3.26 Å, 6 Mn at 3.42–3.50 Å, 4 Tm at 3.79 Å
Mn ×8 at 0.0854 0.7546 0.7477; neighbours 6 Sn at 2.72–2.87 Å, 1 Mn at 2.92 Å, 5 Tm at 3.39–3.53 Å
Mn ×4 at 0.0000 0.0000 0.7422; neighbours 6 Sn at 2.80–2.85 Å, 2 Mn at 2.92 Å, 4 Tm at 3.42–3.46 Å
Sn ×8 at 0.3324 0.6811 0.8388; neighbours 3 Mn at 2.80–2.83 Å, 4 Sn at 2.87–3.45 Å, 3 Tm at 3.01–3.20 Å
Sn ×4 at 0.0372 0.6240 0.0000; neighbours 2 Mn at 2.73 Å, 6 Sn at 2.92–3.43 Å, 4 Tm at 3.23–3.28 Å
Sn ×4 at 0.0412 0.6206 0.5000; neighbours 2 Mn at 2.72 Å, 2 Sn at 2.87–3.31 Å, 6 Tm at 3.10–3.18 Å
Sn ×4 at 0.1285 0.9075 0.0000; neighbours 4 Mn at 2.85–2.87 Å, 2 Tm at 3.13 Å, 4 Sn at 3.36–3.45 Å
Sn ×4 at 0.1335 0.9000 0.5000; neighbours 4 Mn at 2.80 Å, 5 Tm at 3.04–3.26 Å, 1 Sn at 3.31 Å
Volume 86.9 Å³ per formula unit, formation energy −197 kJ/mol

---

YMnSn2
Space group Pbam (No. 55), 48 atoms in the conventional cell
Cell: a = 10.441 Å, b = 11.468 Å, c = 8.913 Å
Y ×8 at 0.3305 0.4524 0.7464; neighbours 8 Sn at 3.08–3.29 Å, 4 Mn at 3.43–3.57 Å, 5 Y at 3.70–4.52 Å
Y ×4 at 0.3352 0.1800 0.5000; neighbours 7 Sn at 3.03–3.29 Å, 6 Mn at 3.45–3.52 Å, 4 Y at 3.82 Å
Mn ×8 at 0.0847 0.2539 0.7472; neighbours 6 Sn at 2.73–2.88 Å, 1 Mn at 2.96 Å, 5 Y at 3.43–3.57 Å
Mn ×4 at 0.0000 0.5000 0.7421; neighbours 6 Sn at 2.81–2.85 Å, 2 Mn at 2.96 Å, 4 Y at 3.45–3.49 Å
Sn ×8 at 0.3323 0.1808 0.8402; neighbours 3 Mn at 2.84–2.86 Å, 3 Sn at 2.85–3.44 Å, 3 Y at 3.03–3.23 Å
Sn ×4 at 0.0388 0.1236 0.0000; neighbours 2 Mn at 2.75 Å, 6 Sn at 2.95–3.44 Å, 4 Y at 3.26–3.29 Å
Sn ×4 at 0.0406 0.1198 0.5000; neighbours 2 Mn at 2.73 Å, 2 Sn at 2.88–3.35 Å, 6 Y at 3.14–3.21 Å
Sn ×4 at 0.1242 0.4054 0.0000; neighbours 4 Mn at 2.85–2.88 Å, 2 Y at 3.17 Å, 2 Sn at 3.35–3.38 Å
Sn ×4 at 0.1321 0.3995 0.5000; neighbours 4 Mn at 2.81 Å, 5 Y at 3.08–3.29 Å, 1 Sn at 3.35 Å
Volume 88.9 Å³ per formula unit, formation energy −210 kJ/mol